Crystal structures (computed, machine-learned potential, ±0.05 eV/atom)

ZrTiW4
Space group F-43m (No. 216), 24 atoms in the conventional cell
Cell: a = 7.523 Å
Zr ×4 at 0.2500 0.2500 0.2500; neighbours 12 W at 3.12 Å, 4 Ti at 3.26 Å
Ti ×4 at 0.5000 0.5000 0.5000; neighbours 12 W at 3.12 Å, 4 Zr at 3.26 Å
W ×16 at 0.1251 0.1251 0.8749; neighbours 6 W at 2.66 Å, 3 Ti at 3.12 Å, 3 Zr at 3.12 Å
Volume 106.4 Å³ per formula unit, formation energy -0.005 eV/atom
Same arrangement of atoms: Be4CuAl, YUAl4, LuNi4Cd, ScNi4Cd

Yb3Ti
Space group Pm-3m (No. 221), 4 atoms in the conventional cell
Cell: a = 4.835 Å
Yb ×3 at 0.0000 0.5000 0.5000; neighbours 8 Yb at 3.42 Å, 4 Ti at 3.42 Å
Ti ×1 at 0.0000 0.0000 0.0000; neighbours 12 Yb at 3.42 Å
Volume 113.0 Å³ per formula unit, formation energy 0.385 eV/atom
Same arrangement of atoms: Nd3Ho, CsBa3, Er3In, Gd3Dy

TiZn16
Space group Cmcm (No. 63), 68 atoms in the conventional cell
Cell: a = 7.689 Å, b = 11.298 Å, c = 11.653 Å
Ti ×4 at 0.0000 0.4539 0.2500; neighbours 15 Zn at 2.73–2.96 Å
Zn ×16 at 0.1679 0.3131 0.4297; neighbours 11 Zn at 2.50–3.03 Å, 1 Ti at 2.93 Å
Zn ×16 at 0.2073 0.0543 0.3655; neighbours 10 Zn at 2.61–3.03 Å, 1 Ti at 2.86 Å
Zn ×8 at 0.8341 0.8573 0.2500; neighbours 10 Zn at 2.50–3.05 Å, 1 Ti at 2.79 Å
Zn ×8 at 0.0000 0.3227 0.8599; neighbours 9 Zn at 2.56–2.77 Å, 1 Ti at 2.83 Å
Zn ×8 at 0.0000 0.8826 0.4675; neighbours 12 Zn at 2.61–2.85 Å
Zn ×4 at 0.0000 0.2122 0.2500; neighbours 10 Zn at 2.71–3.05 Å, 1 Ti at 2.73 Å
Zn ×4 at 0.0000 0.5000 0.5000; neighbours 10 Zn at 2.58–2.81 Å, 2 Ti at 2.96 Å
Volume 253.1 Å³ per formula unit, formation energy -0.053 eV/atom

Ti3Zn
Space group Pm-3m (No. 221), 4 atoms in the conventional cell
Cell: a = 4.025 Å
Ti ×3 at 0.0000 0.5000 0.5000; neighbours 8 Ti at 2.85 Å, 4 Zn at 2.85 Å
Zn ×1 at 0.0000 0.0000 0.0000; neighbours 12 Ti at 2.85 Å
Volume 65.2 Å³ per formula unit, formation energy -0.082 eV/atom
Same arrangement of atoms: Re3Ir, Ba3Sb, MgAg3, Fe3Ge

Ti2Zn
Space group I4/mmm (No. 139), 6 atoms in the conventional cell
Cell: a = 3.026 Å, c = 10.687 Å
Ti ×4 at 0.0000 0.0000 0.6636; neighbours 4 Zn at 2.76 Å, 9 Ti at 2.83–3.50 Å
Zn ×2 at 0.5000 0.5000 0.5000; neighbours 8 Ti at 2.76 Å, 4 Zn at 3.03 Å
Volume 48.9 Å³ per formula unit, formation energy -0.165 eV/atom
Same arrangement of atoms: Zr2Ag, Hf2Au

TiZn3
Space group Pm-3m (No. 221), 4 atoms in the conventional cell
Cell: a = 3.911 Å
Ti ×1 at 0.5000 0.5000 0.5000; neighbours 12 Zn at 2.77 Å, 6 Ti at 3.91 Å
Zn ×3 at 0.5000 0.0000 0.0000; neighbours 4 Ti at 2.77 Å, 8 Zn at 2.77 Å
Volume 59.8 Å³ per formula unit, formation energy -0.192 eV/atom
Same arrangement of atoms: NdHo3, GdPb3, TmAg3, CeIn3

TiZn2
Space group P6_3/mmc (No. 194), 12 atoms in the conventional cell
Cell: a = 5.055 Å, c = 8.140 Å
Ti ×4 at 0.3333 0.6667 0.0663; neighbours 12 Zn at 2.94–2.97 Å, 4 Ti at 2.99–3.11 Å
Zn ×2 at 0.0000 0.0000 0.0000; neighbours 6 Zn at 2.53 Å, 6 Ti at 2.97 Å
Zn ×6 at 0.8281 0.6562 0.2500; neighbours 6 Zn at 2.45–2.61 Å, 6 Ti at 2.94 Å
Volume 45.0 Å³ per formula unit, formation energy -0.179 eV/atom
Same arrangement of atoms: Li2Ca, LuRu2, ZrRe2, KAg2

ZrTiZn2
Space group P4/mmm (No. 123), 4 atoms in the conventional cell
Cell: a = 4.556 Å, c = 3.280 Å
Zr ×1 at 0.5000 0.5000 0.0000; neighbours 8 Zn at 2.81 Å, 4 Ti at 3.22 Å, 2 Zr at 3.28 Å
Ti ×1 at 0.0000 0.0000 0.0000; neighbours 8 Zn at 2.81 Å, 4 Zr at 3.22 Å, 2 Ti at 3.28 Å
Zn ×2 at 0.0000 0.5000 0.5000; neighbours 4 Zr at 2.81 Å, 4 Ti at 2.81 Å
Volume 68.1 Å³ per formula unit, formation energy -0.218 eV/atom
Same arrangement of atoms: SrLaTl2, BaSrCd2, BaSrZn2